## Polymorphs of Mg6SnNbO8 (computed, from a machine-learned potential, ±2 kcal/mol)

1) Pm, 192.6 Å³ per formula unit, relative energy 0.0 kcal/mol
   Mg: 5 to 6 O at 2.01–2.45 Å
   Nb: 5 O at 1.83–2.24 Å
   Sn: 2 O at 2.22–2.88 Å
   O: 1 to 6 Mg at 2.01–2.45 Å, 0 to 1 Sn at 2.22–2.88 Å, 0 to 2 Nb at 1.83–2.24 Å

2) P1, 186.9 Å³ per formula unit, relative energy 49.5 kcal/mol
   Mg: 4 to 6 O at 1.99–2.40 Å
   Nb: 6 O at 2.06–2.11 Å
   Sn: 2 O at 2.10 Å
   O: 0 to 2 Nb at 2.06–2.11 Å, 3 to 6 Mg at 1.99–2.40 Å, 0 to 1 Sn at 2.10 Å

## Polymorphs of Mg6SnSb (±5 kJ/mol)

1) Amm2, 188.0 Å³ per formula unit, relative energy 0.0 kJ/mol
   Mg: 7 Mg at 2.95–3.43 Å, 2 Sb at 3.02 Å, 1 Sn at 3.05 Å
   Mg: 2 Sn at 3.05 Å, 8 Mg at 3.11–3.17 Å
   Mg: 7 Mg at 2.98–3.43 Å, 1 Sb at 2.99 Å, 2 Sn at 3.02 Å
   Mg: 2 Sb at 3.07 Å, 8 Mg at 3.11–3.17 Å
   Sn: 8 Mg at 3.02–3.05 Å
   Sb: 8 Mg at 2.99–3.07 Å

2) Amm2, 183.6 Å³ per formula unit, relative energy 28.0 kJ/mol
   Mg: 2 Sb at 3.13–3.20 Å, 8 Mg at 3.15–3.33 Å, 2 Sn at 3.15–3.18 Å
   Mg: 8 Mg at 3.13–3.31 Å, 2 Sn at 3.18 Å, 2 Sb at 3.20 Å
   Mg: 2 Sn at 3.16 Å, 10 Mg at 3.16–3.30 Å
   Mg: 10 Mg at 3.13–3.30 Å, 2 Sb at 3.14 Å
   Sn: 10 Mg at 3.15–3.18 Å, 2 Sb at 3.30 Å
   Sb: 10 Mg at 3.13–3.20 Å, 2 Sn at 3.30 Å

## Polymorphs of Mg6SnSiO8 (±2 kcal/mol)

1) P1, 183.1 Å³ per formula unit, relative energy 51.9 kcal/mol; a = 4.233 Å, b = 4.279 Å, c = 10.312 Å, α = 89.0 °, β = 78.7 °, γ = 88.8 °
   Mg: 5 to 6 O at 2.01–2.29 Å
   Si: 3 O at 1.67–1.85 Å
   Sn: 5 O at 2.19–2.24 Å
   O: 3 to 6 Mg at 2.01–2.29 Å, 0 to 2 Sn at 2.19–2.24 Å, 0 to 1 Si at 1.67–1.85 Å
2) P1, 175.7 Å³ per formula unit, relative energy 0.0 kcal/mol; a = 4.118 Å, b = 4.161 Å, c = 10.421 Å, α = 90.1 °, β = 100.3 °, γ = 91.0 °
   Mg: 5 to 6 O at 1.98–2.18 Å
   Si: 3 O at 1.65–1.77 Å
   Sn: 3 O at 2.10–2.77 Å
   O: 1 to 6 Mg at 1.98–2.18 Å, 0 to 1 Si at 1.65–1.77 Å, 0 to 2 Sn at 2.10–2.77 Å

## Polymorphs of Mg6TiB (±7 meV/atom)

A) Amm2, 155.0 Å³ per formula unit, energy above the lowest 74 meV/atom; a = 4.605 Å, b = 6.251 Å, c = 10.766 Å
   Mg (0.500, 0.261, 0.082): 2 Ti at 2.90–3.33 Å, 8 Mg at 2.96–3.26 Å
   Mg (0.500, 0.500, 0.831): 10 Mg at 2.92–3.14 Å, 2 Ti at 3.13 Å
   Mg (0.000, 0.241, 0.903): 1 B at 2.47 Å, 2 Ti at 2.92 Å, 8 Mg at 2.92–3.24 Å
   Mg (0.000, 0.500, 0.664): 10 Mg at 2.92–3.18 Å
   Ti (0.500, 0.500, 0.313): 2 B at 2.51 Å, 10 Mg at 2.90–3.33 Å
   B (0.000, 0.500, 0.221): 2 Mg at 2.47 Å, 2 Ti at 2.51 Å

B) Pm, 160.3 Å³ per formula unit, energy above the lowest 0 meV/atom; a = 6.507 Å, b = 3.725 Å, c = 6.978 Å, β = 108.5 °
   Mg (0.056, 0.500, 0.901): 2 Ti at 2.97–3.53 Å, 9 Mg at 3.03–3.38 Å
   Mg (0.354, 0.500, 0.396): 1 B at 2.58 Å, 9 Mg at 2.85–3.38 Å, 1 Ti at 3.40 Å
   Mg (0.734, 0.000, 0.571): 8 Mg at 3.02–3.39 Å, 2 Ti at 3.31 Å
   Mg (0.908, 0.000, 0.211): 2 B at 2.50 Å, 7 Mg at 2.94–3.35 Å, 2 Ti at 3.05 Å
   Mg (0.254, 0.000, 0.666): 8 Mg at 2.87–3.39 Å, 2 Ti at 2.99 Å
   Mg (0.435, 0.000, 0.119): 2 B at 2.34 Å, 2 Ti at 2.81 Å, 7 Mg at 2.85–3.13 Å
   Ti (0.600, 0.500, 0.904): 1 B at 2.20 Å, 11 Mg at 2.81–3.53 Å, 2 Ti at 3.72 Å
   B (0.659, 0.500, 0.233): 1 Ti at 2.20 Å, 5 Mg at 2.34–2.58 Å

## Polymorphs of Mg6TiCO8

A) Amm2, 155.4 Å³ per formula unit, relative energy 0 meV/atom; a = 9.175 Å, b = 5.919 Å, c = 5.722 Å
   Mg: 6 O at 2.03–2.53 Å
   Ti: 6 O at 2.07–2.32 Å
   C: 2 O at 1.33 Å
   O: 2 to 6 Mg at 2.03–2.53 Å, 0 to 2 Ti at 2.07–2.32 Å, 0 to 1 C at 1.33 Å
B) Pm, 153.0 Å³ per formula unit, relative energy 22 meV/atom; a = 4.110 Å, b = 9.002 Å, c = 4.136 Å, β = 91.1 °
   Mg: 6 O at 2.04–2.43 Å
   Ti: 6 O at 1.93–2.07 Å
   C: 2 O at 1.44 Å
   O: 0 to 2 Ti at 1.93–2.07 Å, 4 to 6 Mg at 2.04–2.43 Å, 0 to 1 C at 1.44 Å

## Polymorphs of Mg6TiCo

A) Amm2, 155.1 Å³ per formula unit, relative energy 7 meV/atom
   Mg: 2 Co at 2.83–3.39 Å, 8 Mg at 2.89–3.13 Å, 2 Ti at 3.02 Å
   Mg: 10 Mg at 2.95–3.13 Å, 2 Co at 3.01 Å
   Mg: 8 Mg at 2.89–3.18 Å, 2 Ti at 2.90–3.32 Å, 2 Co at 3.05 Å
   Mg: 10 Mg at 2.95–3.18 Å, 2 Ti at 3.01 Å
   Ti: 2 Co at 2.68 Å, 10 Mg at 2.90–3.32 Å
   Co: 2 Ti at 2.68 Å, 10 Mg at 2.83–3.39 Å

B) Pm, 155.3 Å³ per formula unit, relative energy 0 meV/atom
   Mg: 2 Ti at 2.94–3.08 Å, 10 Mg at 2.94–3.44 Å, 1 Co at 3.00 Å
   Mg: 2 Co at 2.85–3.12 Å, 10 Mg at 2.89–3.44 Å, 2 Ti at 3.18–3.39 Å
   Mg: 9 Mg at 2.82–3.43 Å, 2 Co at 2.92 Å, 2 Ti at 3.17 Å
   Mg: 2 Co at 2.77 Å, 9 Mg at 2.84–3.32 Å, 2 Ti at 3.15 Å
   Mg: 9 Mg at 2.82–3.43 Å, 2 Ti at 2.89 Å, 2 Co at 3.09 Å
   Mg: 9 Mg at 2.83–3.40 Å, 2 Ti at 3.27 Å
   Ti: 1 Co at 2.33 Å, 12 Mg at 2.89–3.39 Å
   Co: 1 Ti at 2.33 Å, 9 Mg at 2.77–3.12 Å